# Relaxed crystal structures (calculated, from a machine-learned potential, ±5 kJ/mol per atom)

### Li2MnVH2P2O10
Space group P1 (No. 1), 54 atoms in the conventional cell
Cell: a = 5.376 Å, b = 7.232 Å, c = 14.163 Å, α = 95.12 °, β = 91.85 °, γ = 109.86 °
Li ×1 at 0.2482 0.8586 0.6953; neighbours 5 O at 1.97–2.12 Å
Li ×1 at 0.0721 0.4614 0.6415; neighbours 5 O at 1.96–2.19 Å
Li ×1 at 0.4155 0.7947 0.9765; neighbours 5 O at 1.97–2.11 Å
Li ×1 at 0.5951 0.2029 0.0237; neighbours 5 O at 1.97–2.11 Å
Li ×1 at 0.9272 0.5449 0.3561; neighbours 5 O at 1.98–2.16 Å
Li ×1 at 0.7448 0.1388 0.3063; neighbours 5 O at 1.96–2.08 Å
Mn ×1 at 0.3438 0.3333 0.8350; neighbours 6 O at 1.92–2.18 Å
Mn ×1 at 0.6645 0.6663 0.6685; neighbours 6 O at 1.89–2.16 Å
Mn ×1 at 0.6688 0.6679 0.1657; neighbours 6 O at 1.93–2.16 Å
V ×1 at 0.3303 0.3361 0.3316; neighbours 6 O at 1.93–2.05 Å
V ×1 at 0.9878 0.9997 0.4996; neighbours 6 O at 1.96–2.07 Å
V ×1 at 0.0051 0.9980 0.9994; neighbours 6 O at 1.93–2.04 Å
P ×1 at 0.0104 0.3813 0.1457; neighbours 4 O at 1.51–1.55 Å
P ×1 at 0.3270 0.9549 0.1856; neighbours 4 O at 1.51–1.55 Å
P ×1 at 0.3391 0.7152 0.4818; neighbours 4 O at 1.53–1.54 Å
P ×1 at 0.6391 0.2905 0.5186; neighbours 4 O at 1.52–1.54 Å
P ×1 at 0.6806 0.0429 0.8138; neighbours 4 O at 1.51–1.55 Å
P ×1 at 0.0021 0.6145 0.8542; neighbours 4 O at 1.52–1.55 Å
H ×1 at 0.0463 0.9839 0.3272; neighbours 1 O at 0.98 Å
H ×1 at 0.2811 0.3532 0.0017; neighbours 1 O at 0.98 Å
H ×1 at 0.3925 0.3171 0.6652; neighbours 1 O at 0.98 Å
H ×1 at 0.6108 0.6918 0.3337; neighbours 1 O at 0.98 Å
H ×1 at 0.7290 0.6431 0.9979; neighbours 1 O at 0.98 Å
H ×1 at 0.9413 0.0112 0.6751; neighbours 1 O at 0.99 Å
O ×1 at 0.0924 0.8293 0.9022; neighbours 1 P at 1.55 Å, 1 V at 1.93 Å, 1 Li at 2.10 Å
O ×1 at 0.0679 0.8313 0.2217; neighbours 1 P at 1.51 Å, 1 Mn at 2.15 Å
O ×1 at 0.1191 0.7915 0.4484; neighbours 1 P at 1.54 Å, 1 V at 1.96 Å, 1 Li at 2.05 Å
O ×1 at 0.2338 0.5466 0.8846; neighbours 1 P at 1.55 Å, 1 Mn at 1.92 Å, 1 Li at 2.04 Å
O ×1 at 0.3067 0.9641 0.0771; neighbours 1 P at 1.55 Å, 2 Li at 2.02–2.11 Å, 1 V at 2.03 Å
O ×1 at 0.0317 0.3740 0.2545; neighbours 1 P at 1.55 Å, 1 V at 2.02 Å, 2 Li at 2.03–2.08 Å
O ×1 at 0.3416 0.7054 0.5890; neighbours 1 P at 1.53 Å, 2 Li at 1.97–2.08 Å, 1 Mn at 2.15 Å
O ×1 at 0.2481 0.5035 0.4309; neighbours 1 P at 1.54 Å, 1 V at 1.93 Å, 1 Li at 2.12 Å
O ×1 at 0.0451 0.0959 0.3715; neighbours 1 H at 0.98 Å, 1 Li at 1.96 Å, 2 V at 2.00–2.03 Å
O ×1 at 0.2689 0.5051 0.1093; neighbours 1 P at 1.51 Å, 1 Mn at 2.16 Å
O ×1 at 0.2886 0.2406 0.9592; neighbours 1 H at 0.98 Å, 1 Mn at 1.93 Å, 1 Li at 1.97 Å, 1 V at 2.04 Å
O ×1 at 0.5832 0.8275 0.7664; neighbours 1 P at 1.55 Å, 1 Mn at 1.89 Å, 1 Li at 2.12 Å
O ×1 at 0.5587 0.8859 0.2129; neighbours 1 P at 1.54 Å, 1 Mn at 1.94 Å, 1 Li at 2.08 Å
O ×1 at 0.3927 0.4297 0.7091; neighbours 1 H at 0.98 Å, 2 Mn at 1.97–1.98 Å, 1 Li at 2.04 Å
O ×1 at 0.6091 0.8367 0.4496; neighbours 1 P at 1.53 Å, 1 V at 2.04 Å
O ×1 at 0.3697 0.1702 0.5510; neighbours 1 P at 1.52 Å, 1 V at 2.07 Å
O ×1 at 0.6166 0.5793 0.2911; neighbours 1 H at 0.98 Å, 1 Mn at 1.94 Å, 1 Li at 1.98 Å, 1 V at 2.05 Å
O ×1 at 0.4519 0.1153 0.7864; neighbours 1 P at 1.54 Å, 1 Mn at 1.94 Å, 1 Li at 2.10 Å
O ×1 at 0.4192 0.1688 0.2340; neighbours 1 P at 1.54 Å, 1 V at 1.93 Å, 1 Li at 2.08 Å
O ×1 at 0.7224 0.7560 0.0407; neighbours 1 H at 0.98 Å, 1 Mn at 1.93 Å, 1 Li at 1.97 Å, 1 V at 2.04 Å
O ×1 at 0.7435 0.4918 0.8917; neighbours 1 P at 1.52 Å, 1 Mn at 2.15 Å
O ×1 at 0.9367 0.8991 0.6292; neighbours 1 H at 0.99 Å, 1 Mn at 1.96 Å, 1 Li at 2.01 Å, 1 V at 2.03 Å
O ×1 at 0.7346 0.5037 0.5677; neighbours 1 P at 1.54 Å, 1 Mn at 1.90 Å, 1 Li at 2.19 Å
O ×1 at 0.6296 0.3008 0.4102; neighbours 1 P at 1.54 Å, 1 V at 2.03 Å, 2 Li at 2.04–2.16 Å
O ×1 at 0.9848 0.6192 0.7465; neighbours 1 P at 1.53 Å, 2 Li at 1.96–2.04 Å, 1 Mn at 2.16 Å
O ×1 at 0.7027 0.0342 0.9224; neighbours 1 P at 1.55 Å, 2 Li at 2.03–2.11 Å, 1 V at 2.03 Å
O ×1 at 0.7778 0.4495 0.1190; neighbours 1 P at 1.54 Å, 1 Mn at 1.93 Å, 1 Li at 2.06 Å
O ×1 at 0.8596 0.2129 0.5489; neighbours 1 P at 1.54 Å, 1 V at 1.98 Å, 1 Li at 2.08 Å
O ×1 at 0.9413 0.1629 0.7772; neighbours 1 P at 1.51 Å, 1 Mn at 2.18 Å
O ×1 at 0.9194 0.1673 0.0977; neighbours 1 P at 1.54 Å, 1 V at 1.94 Å, 1 Li at 2.11 Å
Volume 171.6 Å³ per formula unit, formation energy -4052 kJ/mol

### LiMnVH2P2O10
Space group P1 (No. 1), 17 atoms in the conventional cell
Cell: a = 5.340 Å, b = 5.455 Å, c = 7.028 Å, α = 77.39 °, β = 73.67 °, γ = 83.85 °
Li ×1 at 0.4374 0.4836 0.9505; neighbours 4 O at 1.92–2.12 Å
Mn ×1 at 0.0050 0.1225 0.9599; neighbours 5 O at 1.99–2.69 Å
V ×1 at 0.3994 0.1161 0.4933; neighbours 5 O at 1.97–2.17 Å
P ×1 at 0.0317 0.6012 0.6202; neighbours 4 O at 1.50–1.59 Å
P ×1 at 0.0346 0.3171 0.3393; neighbours 3 O at 1.52–1.67 Å
H ×1 at 0.6344 0.8528 0.7583; neighbours 1 O at 1.00 Å
H ×1 at 0.4196 0.9096 0.1546; neighbours 1 O at 1.00 Å
O ×1 at 0.5230 0.9715 0.2321; neighbours 1 H at 1.00 Å, 1 O at 1.47 Å, 1 V at 2.07 Å
O ×1 at 0.1648 0.8329 0.6125; neighbours 1 P at 1.50 Å, 1 V at 1.98 Å
O ×1 at 0.0172 0.6010 0.3966; neighbours 2 P at 1.59–1.67 Å
O ×1 at 0.3139 0.8643 0.9596; neighbours 1 O at 1.48 Å, 1 Mn at 2.05 Å, 1 Li at 2.12 Å
O ×1 at 0.7641 0.5870 0.7634; neighbours 1 P at 1.50 Å, 1 Li at 1.92 Å
O ×1 at 0.0982 0.3768 0.1092; neighbours 1 P at 1.52 Å, 1 Li at 1.92 Å, 1 Mn at 2.09 Å
O ×1 at 0.6283 0.1944 0.0830; neighbours 1 O at 1.47 Å, 1 Li at 1.99 Å, 1 Mn at 1.99 Å
O ×1 at 0.1936 0.3556 0.6779; neighbours 1 P at 1.56 Å, 1 V at 2.06 Å, 1 Mn at 2.15 Å
O ×1 at 0.7596 0.2196 0.4364; neighbours 1 P at 1.53 Å, 1 V at 1.97 Å
O ×1 at 0.5020 0.9957 0.7776; neighbours 1 H at 1.00 Å, 1 O at 1.48 Å, 1 V at 2.17 Å, 1 Mn at 2.69 Å
Volume 191.5 Å³ per formula unit, formation energy -2758 kJ/mol

### LiMnVH2P2O10
Space group P-1 (No. 2), 34 atoms in the conventional cell
Cell: a = 5.112 Å, b = 7.311 Å, c = 10.268 Å, α = 105.48 °, β = 95.62 °, γ = 110.25 °
Li ×2 at 0.5788 0.6388 0.7945; neighbours 5 O at 1.88–2.31 Å
Mn ×1 at 0.0000 0.0000 0.0000; neighbours 6 O at 1.88–2.13 Å
Mn ×1 at 0.5000 0.5000 0.5000; neighbours 6 O at 1.89–2.09 Å
V ×1 at 0.0000 0.5000 0.0000; neighbours 6 O at 1.90–1.94 Å
V ×1 at 0.5000 0.0000 0.5000; neighbours 6 O at 1.88–1.95 Å
P ×2 at 0.5018 0.0442 0.8255; neighbours 4 O at 1.52–1.55 Å
P ×2 at 0.0038 0.4418 0.6769; neighbours 4 O at 1.50–1.55 Å
H ×2 at 0.3256 0.3296 0.9676; neighbours 1 O at 0.97 Å
H ×2 at 0.1555 0.1684 0.4979; neighbours 1 O at 0.98 Å
O ×2 at 0.8120 0.6786 0.9728; neighbours 1 H at 0.97 Å, 1 V at 1.93 Å, 1 Li at 1.98 Å, 1 Mn at 2.13 Å
O ×2 at 0.6476 0.2768 0.9092; neighbours 1 P at 1.55 Å, 1 V at 1.90 Å
O ×2 at 0.1302 0.4691 0.8275; neighbours 1 P at 1.55 Å, 1 V at 1.94 Å, 1 Li at 2.31 Å
O ×2 at 0.2422 0.9473 0.8809; neighbours 1 P at 1.52 Å, 1 Mn at 1.88 Å
O ×2 at 0.7114 0.9401 0.8387; neighbours 1 P at 1.53 Å, 1 Mn at 1.95 Å, 1 Li at 1.97 Å
O ×2 at 0.7890 0.5390 0.6741; neighbours 1 P at 1.50 Å, 1 Li at 1.88 Å, 1 Mn at 2.09 Å
O ×2 at 0.2664 0.5529 0.6248; neighbours 1 P at 1.54 Å, 1 Mn at 1.89 Å, 1 Li at 2.04 Å
O ×2 at 0.4049 0.0228 0.6744; neighbours 1 P at 1.53 Å, 1 V at 1.88 Å
O ×2 at 0.8768 0.2121 0.5884; neighbours 1 P at 1.54 Å, 1 V at 1.94 Å
O ×2 at 0.3488 0.2041 0.4812; neighbours 1 H at 0.98 Å, 1 V at 1.95 Å, 1 Mn at 1.98 Å
Volume 169.6 Å³ per formula unit, formation energy -3657 kJ/mol

### Li2MnVH2P2O10
Space group P-1 (No. 2), 18 atoms in the conventional cell
Cell: a = 5.117 Å, b = 5.344 Å, c = 7.191 Å, α = 104.79 °, β = 110.53 °, γ = 99.33 °
Li ×2 at 0.7505 0.3915 0.8236; neighbours 5 O at 1.96–2.15 Å
Mn ×1 at 0.0000 0.0000 0.0000; neighbours 6 O at 1.91–2.17 Å
V ×1 at 0.0000 0.0000 0.5000; neighbours 6 O at 1.98–2.06 Å
P ×2 at 0.6750 0.3672 0.2302; neighbours 4 O at 1.52–1.54 Å
H ×2 at 0.3615 0.0687 0.3420; neighbours 1 O at 0.98 Å
O ×2 at 0.8394 0.0450 0.7283; neighbours 1 H at 0.98 Å, 1 Mn at 1.93 Å, 1 Li at 1.99 Å, 1 V at 2.06 Å
O ×2 at 0.7327 0.2089 0.3840; neighbours 1 P at 1.53 Å, 1 V at 2.00 Å
O ×2 at 0.3152 0.3420 0.6566; neighbours 1 P at 1.54 Å, 1 V at 1.98 Å, 1 Li at 2.06 Å
O ×2 at 0.3596 0.2455 0.0631; neighbours 1 P at 1.54 Å, 1 Mn at 1.91 Å, 1 Li at 2.15 Å
O ×2 at 0.8827 0.3610 0.1217; neighbours 1 P at 1.52 Å, 2 Li at 1.96–2.07 Å, 1 Mn at 2.17 Å
Volume 171.0 Å³ per formula unit, formation energy -4060 kJ/mol

### LiMnVH2P2O10
Space group P-1 (No. 2), 34 atoms in the conventional cell
Cell: a = 5.225 Å, b = 7.204 Å, c = 10.299 Å, α = 105.62 °, β = 94.47 °, γ = 110.22 °
Li ×2 at 0.3258 0.9003 0.7695; neighbours 4 O at 1.85–2.00 Å
Mn ×2 at 0.7458 0.7424 0.7477; neighbours 6 O at 1.88–2.11 Å
V ×1 at 0.0000 0.0000 0.5000; neighbours 6 O at 1.84–1.99 Å
V ×1 at 0.5000 0.5000 0.0000; neighbours 6 O at 1.85–1.97 Å
P ×2 at 0.1451 0.8041 0.0336; neighbours 4 O at 1.50–1.55 Å
P ×2 at 0.6436 0.2989 0.5342; neighbours 4 O at 1.50–1.57 Å
H ×2 at 0.9471 0.9163 0.2508; neighbours 1 O at 0.98 Å
H ×2 at 0.4018 0.4209 0.7476; neighbours 1 O at 0.98 Å
O ×2 at 0.0108 0.9481 0.6802; neighbours 1 H at 0.98 Å, 1 Mn at 1.97 Å, 1 V at 1.99 Å, 1 Li at 2.00 Å
O ×2 at 0.1637 0.8145 0.4341; neighbours 1 P at 1.57 Å, 1 V at 1.84 Å
O ×2 at 0.3715 0.2159 0.5874; neighbours 1 P at 1.55 Å, 1 V at 1.97 Å
O ×2 at 0.5009 0.4496 0.1766; neighbours 1 H at 0.98 Å, 1 Mn at 1.92 Å, 1 V at 1.95 Å
O ×2 at 0.3105 0.0296 0.1250; neighbours 1 P at 1.53 Å, 1 Mn at 1.93 Å, 1 Li at 1.94 Å
O ×2 at 0.7952 0.5294 0.6130; neighbours 1 P at 1.52 Å, 1 Mn at 1.88 Å
O ×2 at 0.5864 0.2568 0.3814; neighbours 1 P at 1.50 Å, 1 Li at 1.85 Å, 1 Mn at 2.11 Å
O ×2 at 0.6714 0.3155 0.9384; neighbours 1 P at 1.55 Å, 1 V at 1.85 Å
O ×2 at 0.8689 0.7232 0.0834; neighbours 1 P at 1.54 Å, 1 V at 1.97 Å
O ×2 at 0.0973 0.7862 0.8843; neighbours 1 P at 1.50 Å, 1 Li at 1.89 Å, 1 Mn at 2.10 Å
Volume 172.0 Å³ per formula unit, formation energy -3658 kJ/mol

### Li2MnH8S2O12
Space group P1 (No. 1), 100 atoms in the conventional cell
Cell: a = 8.774 Å, b = 11.287 Å, c = 11.793 Å, α = 64.10 °, β = 72.31 °, γ = 70.11 °
Li: neighbours 4 to 5 O at 1.88–2.26 Å
Mn: neighbours 6 O at 2.09–2.37 Å
H: neighbours 1 O at 0.96–0.99 Å
S: neighbours 4 O at 1.46–1.49 Å
O: neighbours 0 to 1 S at 1.46–1.49 Å, 0 to 2 Li at 1.88–2.26 Å, 0 to 2 H at 0.96–0.99 Å, 0 to 1 Mn at 2.09–2.37 Å
Volume 242.8 Å³ per formula unit, formation energy -3788 kJ/mol

### Li4MnH6S4O18
Space group Pccn (No. 56), 132 atoms in the conventional cell
Cell: a = 7.508 Å, b = 18.007 Å, c = 10.538 Å
Li ×8 at 0.0203 0.3256 0.2311; neighbours 4 O at 1.98–2.19 Å
Li ×8 at 0.1228 0.5074 0.3005; neighbours 4 O at 1.90–2.22 Å
Mn ×4 at 0.2500 0.7500 0.4281; neighbours 6 O at 2.09–2.24 Å
H ×8 at 0.0679 0.2768 0.9896; neighbours 1 O at 0.98 Å
H ×8 at 0.0939 0.2122 0.0835; neighbours 1 O at 0.98 Å
H ×8 at 0.0937 0.0503 0.4164; neighbours 1 O at 1.00 Å
S ×8 at 0.1328 0.6580 0.1743; neighbours 4 O at 1.46–1.49 Å
S ×8 at 0.2245 0.0589 0.0762; neighbours 4 O at 1.44–1.58 Å
O ×8 at 0.0041 0.2166 0.3226; neighbours 1 S at 1.47 Å, 1 Li at 2.19 Å
O ×8 at 0.0460 0.2627 0.0777; neighbours 2 H at 0.98 Å, 1 Li at 1.98 Å, 1 Mn at 2.24 Å
O ×8 at 0.1323 0.0756 0.6671; neighbours 1 S at 1.47 Å, 2 Li at 2.05–2.08 Å
O ×8 at 0.0481 0.5848 0.1833; neighbours 1 S at 1.47 Å, 1 Li at 1.95 Å
O ×8 at 0.1072 0.0022 0.1241; neighbours 1 S at 1.44 Å, 1 Li at 1.90 Å
O ×8 at 0.1401 0.1254 0.0291; neighbours 1 S at 1.44 Å
O ×8 at 0.1901 0.0201 0.4567; neighbours 1 H at 1.00 Å, 1 S at 1.58 Å, 1 Li at 2.22 Å
O ×8 at 0.2559 0.8341 0.7841; neighbours 1 S at 1.49 Å, 1 Li at 2.00 Å, 1 Mn at 2.15 Å
O ×8 at 0.2379 0.8375 0.5576; neighbours 1 S at 1.46 Å, 1 Mn at 2.09 Å
Volume 356.2 Å³ per formula unit, formation energy -5411 kJ/mol

### Li2MnH8S2O12
Space group P-1 (No. 2), 100 atoms in the conventional cell
Cell: a = 9.153 Å, b = 11.799 Å, c = 12.171 Å, α = 61.06 °, β = 89.25 °, γ = 67.79 °
Li ×2 at 0.1751 0.7807 0.5636; neighbours 4 O at 1.88–2.06 Å
Li ×2 at 0.6949 0.6950 0.6990; neighbours 4 O at 1.88–2.29 Å
Li ×2 at 0.3879 0.3085 0.7902; neighbours 4 O at 1.89–2.18 Å
Li ×2 at 0.9628 0.2133 0.9412; neighbours 4 O at 1.89–2.06 Å
Mn ×1 at 0.5000 0.5000 0.5000; neighbours 6 O at 2.13–2.25 Å
Mn ×2 at 0.7154 0.9862 0.2608; neighbours 6 O at 2.13–2.22 Å
Mn ×1 at 0.0000 0.5000 0.0000; neighbours 6 O at 2.12–2.23 Å
H ×2 at 0.3314 0.7319 0.2684; neighbours 1 O at 0.97 Å
H ×2 at 0.5393 0.7577 0.3841; neighbours 1 O at 0.97 Å
H ×2 at 0.9268 0.7180 0.3476; neighbours 1 O at 0.98 Å
H ×2 at 0.0095 0.0036 0.1856; neighbours 1 O at 0.97 Å
H ×2 at 0.4363 0.9589 0.2112; neighbours 1 O at 0.98 Å
H ×2 at 0.7848 0.3427 0.6903; neighbours 1 O at 0.98 Å
H ×2 at 0.2868 0.3513 0.5808; neighbours 1 O at 0.98 Å
H ×2 at 0.8989 0.7296 0.4709; neighbours 1 O at 0.97 Å
H ×2 at 0.6426 0.2370 0.0546; neighbours 1 O at 0.98 Å
H ×2 at 0.6984 0.5464 0.9013; neighbours 1 O at 0.97 Å
H ×2 at 0.9260 0.7434 0.7750; neighbours 1 O at 0.97 Å
H ×2 at 0.1153 0.6720 0.8075; neighbours 1 O at 0.98 Å
H ×2 at 0.6414 0.6668 0.9290; neighbours 1 O at 0.97 Å
H ×2 at 0.3636 0.7384 0.8296; neighbours 1 O at 0.98 Å
H ×2 at 0.9801 0.0155 0.6794; neighbours 1 O at 0.97 Å
H ×2 at 0.5950 0.9767 0.6979; neighbours 1 O at 0.98 Å
S ×2 at 0.2628 0.9388 0.0354; neighbours 4 O at 1.47 Å
S ×2 at 0.0015 0.4316 0.7616; neighbours 4 O at 1.45–1.50 Å
S ×2 at 0.4256 0.5672 0.7374; neighbours 4 O at 1.45–1.49 Å
S ×2 at 0.7966 0.9402 0.5444; neighbours 4 O at 1.47–1.49 Å
O ×2 at 0.2201 0.8303 0.0354; neighbours 1 S at 1.47 Å, 1 Li at 1.91 Å
O ×2 at 0.4065 0.8642 0.1393; neighbours 1 S at 1.48 Å, 1 Li at 1.97 Å
O ×2 at 0.3039 0.6669 0.3428; neighbours 2 H at 0.97 Å, 1 Mn at 2.13 Å
O ×2 at 0.6028 0.6616 0.4006; neighbours 2 H at 0.97 Å, 1 Li at 2.18 Å, 1 Mn at 2.25 Å
O ×2 at 0.8442 0.7513 0.3907; neighbours 2 H at 0.97 Å, 1 Mn at 2.21 Å
O ×2 at 0.9501 0.9948 0.2539; neighbours 2 H at 0.97 Å, 1 Mn at 2.19 Å
O ×2 at 0.4877 0.9610 0.2795; neighbours 2 H at 0.98 Å, 1 Mn at 2.21 Å
O ×2 at 0.9620 0.3251 0.7506; neighbours 1 S at 1.50 Å, 1 Li at 2.04 Å
O ×2 at 0.3788 0.6013 0.6042; neighbours 1 S at 1.49 Å, 1 Li at 2.06 Å, 1 Mn at 2.17 Å
O ×2 at 0.1612 0.4156 0.7362; neighbours 1 S at 1.45 Å, 1 Li at 1.89 Å
O ×2 at 0.8808 0.5762 0.6740; neighbours 1 S at 1.45 Å, 1 Li at 1.88 Å
O ×2 at 0.6830 0.0119 0.4224; neighbours 1 S at 1.47 Å, 1 Mn at 2.13 Å
O ×2 at 0.1802 0.9532 0.4374; neighbours 1 S at 1.47 Å, 1 Li at 1.88 Å
O ×2 at 0.1305 0.0353 0.0612; neighbours 1 S at 1.47 Å, 1 Li at 1.89 Å
O ×2 at 0.7013 0.9782 0.0895; neighbours 1 S at 1.47 Å, 1 Mn at 2.14 Å
O ×2 at 0.4459 0.4239 0.8320; neighbours 1 S at 1.45 Å, 1 Li at 1.90 Å
O ×2 at 0.5733 0.5840 0.7512; neighbours 1 S at 1.46 Å, 1 Li at 1.91 Å
O ×2 at 0.9979 0.3920 0.8980; neighbours 1 S at 1.49 Å, 1 Li at 2.06 Å, 1 Mn at 2.17 Å
O ×2 at 0.2893 0.6773 0.7497; neighbours 1 S at 1.49 Å, 1 Li at 2.03 Å
O ×2 at 0.9501 0.8360 0.5466; neighbours 1 S at 1.47 Å, 1 Li at 1.89 Å
O ×2 at 0.7284 0.8622 0.6529; neighbours 1 S at 1.49 Å, 1 Li at 1.92 Å
O ×2 at 0.0198 0.6798 0.8451; neighbours 2 H at 0.97 Å, 1 Mn at 2.12 Å
O ×2 at 0.7368 0.6051 0.9160; neighbours 2 H at 0.97 Å, 1 Mn at 2.23 Å, 1 Li at 2.29 Å
O ×2 at 0.5954 0.2218 0.1302; neighbours 2 H at 0.98 Å, 1 Mn at 2.22 Å
Volume 260.3 Å³ per formula unit, formation energy -3785 kJ/mol